Relaxed crystal structures (calculated, machine-learned potential, ±1.2 kcal/mol per atom)

DyS2
Space group P4/nmm (No. 129), 6 atoms in the conventional cell, origin choice 2
Cell: a = 3.839 Å, c = 7.843 Å
Dy ×2 at 0.2500 0.2500 0.7263; neighbours 9 S at 2.81–2.88 Å
S ×2 at 0.2500 0.2500 0.3672; neighbours 5 Dy at 2.81 Å
S ×2 at 0.2500 0.7500 0.0000; neighbours 4 Dy at 2.88 Å
Volume 57.8 Å³ per formula unit, formation energy −135 kcal/mol
Same arrangement of atoms: LuS2, SmS2, LaSe2, CeSe2

---

Sm23Rh7Cd4
Space group P6_3mc (No. 186), 68 atoms in the conventional cell
Cell: a = 9.750 Å, c = 21.982 Å
Sm ×6 at 0.2071 0.4142 0.7216; neighbours 3 Rh at 2.81–3.65 Å, 2 Cd at 3.54–3.56 Å, 10 Sm at 3.57–3.70 Å
Sm ×6 at 0.7933 0.5867 0.9463; neighbours 2 Rh at 2.78–2.81 Å, 2 Cd at 3.54 Å, 10 Sm at 3.60–3.71 Å
Sm ×6 at 0.2095 0.4190 0.9913; neighbours 1 Cd at 3.32 Å, 2 Rh at 3.51 Å, 11 Sm at 3.51–3.93 Å
Sm ×6 at 0.8733 0.7467 0.6376; neighbours 4 Rh at 2.82–3.47 Å, 1 Cd at 3.29 Å, 10 Sm at 3.43–3.80 Å
Sm ×6 at 0.4572 0.9143 0.8570; neighbours 2 Cd at 3.32 Å, 2 Rh at 3.44–3.54 Å, 10 Sm at 3.50–3.66 Å
Sm ×2 at 0.0000 0.0000 0.9946; neighbours 3 Rh at 2.84 Å, 3 Cd at 3.41 Å, 9 Sm at 3.54–3.80 Å
Sm ×6 at 0.4593 0.9186 0.5843; neighbours 3 Rh at 2.87–2.92 Å, 11 Sm at 3.67–3.73 Å
Sm ×6 at 0.7986 0.5971 0.7827; neighbours 3 Rh at 2.84–2.86 Å, 9 Sm at 3.43–3.86 Å, 3 Cd at 3.43–3.47 Å
Sm ×2 at 0.6667 0.3333 0.6427; neighbours 3 Rh at 2.85 Å, 12 Sm at 3.49–3.93 Å
Cd ×2 at 0.0000 0.0000 0.7514; neighbours 3 Cd at 3.04 Å, 9 Sm at 3.29–3.56 Å
Cd ×6 at 0.1066 0.2133 0.8628; neighbours 3 Cd at 3.04–3.12 Å, 9 Sm at 3.32–3.54 Å
Rh ×6 at 0.5210 0.0420 0.7084; neighbours 9 Sm at 2.81–3.47 Å
Rh ×2 at 0.6667 0.3333 0.8631; neighbours 9 Sm at 2.81–3.54 Å
Rh ×6 at 0.1430 0.2861 0.5630; neighbours 9 Sm at 2.78–3.65 Å
Volume 904.9 Å³ per formula unit, formation energy −369 kcal/mol
Same arrangement of atoms: Nd23Ni7Cd4, Mg4Sm23Rh7, Mg4Pr23Ru7, Nd23Ir7Cd4

---

GdMn2O5
Space group Pbam (No. 55), 32 atoms in the conventional cell
Cell: a = 7.309 Å, b = 8.522 Å, c = 5.674 Å
Gd ×4 at 0.3611 0.8278 0.0000; neighbours 8 O at 2.34–2.47 Å
Mn ×4 at 0.5000 0.5000 0.7443; neighbours 6 O at 1.86–1.93 Å, 1 Mn at 2.77 Å
Mn ×4 at 0.0890 0.6495 0.5000; neighbours 5 O at 1.90–2.02 Å
O ×4 at 0.8381 0.9459 0.0000; neighbours 2 Mn at 1.93 Å, 2 Gd at 2.34–2.42 Å
O ×4 at 0.5000 0.0000 0.7272; neighbours 2 Mn at 1.93 Å, 2 Gd at 2.36 Å
O ×4 at 0.6522 0.4344 0.5000; neighbours 3 Mn at 1.86–2.02 Å
O ×8 at 0.1021 0.7936 0.7552; neighbours 2 Mn at 1.90 Å, 2 Gd at 2.37–2.47 Å
Volume 88.4 Å³ per formula unit, formation energy −490 kcal/mol

---

NaNi2Mo2O10
Space group C2/m (No. 12), 30 atoms in the conventional cell
Cell: a = 9.639 Å, b = 5.780 Å, c = 7.795 Å, β = 117.75 °
Na ×2 at 0.5000 0.5000 0.0000; neighbours 6 O at 2.35–2.63 Å
Ni ×4 at 0.7500 0.7500 0.5000; neighbours 6 O at 1.81–2.01 Å
Mo ×4 at 0.4309 0.0000 0.2380; neighbours 5 O at 1.70–2.61 Å
O ×4 at 0.2230 0.5000 0.9890; neighbours 1 Mo at 1.70 Å, 1 Na at 2.63 Å
O ×4 at 0.8427 0.5000 0.4056; neighbours 2 Mo at 1.86–2.61 Å, 2 Ni at 2.01 Å
O ×8 at 0.5468 0.7523 0.2572; neighbours 1 Mo at 1.78 Å, 1 Ni at 1.99 Å, 1 Na at 2.35 Å
O ×4 at 0.6845 0.5000 0.5834; neighbours 2 Ni at 1.81 Å
Volume 192.2 Å³ per formula unit, formation energy −518 kcal/mol